Solid-state reactions, energies at 0 K (computed)

SnS2 + SrS ⟶ SrSnS3
Formation energies (eV): SnS2 -1.545; SrS -4.971; SrSnS3 -6.643.
ΔE = 1×(-6.643) − 1×(-1.545) − 1×(-4.971) ≈ -0.13 ± 0.11 eV

2 SiSe2 + Cs2Se ⟶ Cs2Si2Se5
Formation energies (eV): SiSe2 -1.569; Cs2Se -3.876; Cs2Si2Se5 -9.094.
ΔE = 1×(-9.094) − 2×(-1.569) − 1×(-3.876) ≈ -2.08 ± 0.3 eV

Ta3N5 + 2 Sr3N2 ⟶ 3 Sr2TaN3
Formation energies (eV): Ta3N5 -8.41; Sr3N2 -2.96; Sr2TaN3 -7.31.
ΔE = 3×(-7.31) − 1×(-8.41) − 2×(-2.96) = -7.60 ± 0.6 eV

KBr + AuBr3 ⟶ KAuBr4
Formation energies (eV): KBr -4.01; AuBr3 -0.41; KAuBr4 -4.78.
ΔE = 1×(-4.78) − 1×(-4.01) − 1×(-0.41) = -0.36 ± 0.04 eV

P2O5 + 3 Nd2O3 ⟶ 2 Nd3PO7
Formation energies (eV): P2O5 -15.773; Nd2O3 -18.724; Nd3PO7 -39.122.
ΔE = 2×(-39.122) − 1×(-15.773) − 3×(-18.724) ≈ -6.30 ± 0.4 eV

Cs2S + 2 ReS2 ⟶ Cs2Re2S5
Formation energies (eV): Cs2S -3.74; ReS2 -1.84; Cs2Re2S5 -8.16.
ΔE = 1×(-8.16) − 1×(-3.74) − 2×(-1.84) = -0.74 ± 0.2 eV

MoO3 + EuO ⟶ EuMoO4
Formation energies (eV): MoO3 -7.8042; EuO -6.1792; EuMoO4 -16.1476.
ΔE = 1×(-16.1476) − 1×(-7.8042) − 1×(-6.1792) ≈ -2.16 ± 0.1 eV

3 WO3 + Al2O3 ⟶ Al2W3O12
Formation energies (eV): WO3 -8.82; Al2O3 -17.46; Al2W3O12 -43.22.
ΔE = 1×(-43.22) − 3×(-8.82) − 1×(-17.46) = 0.70 ± 0.3 eV

* * *

2 SnS2 + 3 BaS → Ba3Sn2S7   -97 ± 30 kJ/mol
CoI2 + 2 TlI → Tl2CoI4   -2 ± 5 kJ/mol

* * *

Mixtures of solids and their lowest-energy products at 0 K

SnS2 + 4 Rb ⟶ Sn + 2 Rb2S   -5.73 ± 0.2 eV
3 CoF2 + 2 Eu ⟶ 3 Co + 2 EuF3   -12.42 ± 0.2 eV
CeBr3 + Pb: no products of lower energy found